Relaxed crystal structures (computed, ±0.7 kcal/mol per atom)

MgZn2Mn4O8
Space group C2/m (No. 12), 30 atoms in the conventional cell
Cell: a = 16.880 Å, b = 2.885 Å, c = 7.501 Å, β = 113.42 °
Mg ×2; neighbours 6 O at 2.09–2.27 Å
Mn ×4; neighbours 5 O at 1.93–2.06 Å
Mn ×4; neighbours 6 O at 2.06–2.55 Å
Zn ×4; neighbours 5 O at 2.05–2.09 Å
O ×4; neighbours 3 Mn at 1.93–2.07 Å, 1 Mg at 2.27 Å
O ×4; neighbours 4 Mn at 1.95–2.55 Å, 1 Zn at 2.06 Å
O ×4; neighbours 1 Mn at 2.06 Å, 2 Zn at 2.09 Å, 2 Mg at 2.09 Å
O ×4; neighbours 2 Zn at 2.05 Å, 3 Mn at 2.06 Å
Volume 167.6 Å³ per formula unit, formation energy -679 kcal/mol

EuPSe3
Space group P2_1/c (No. 14), 20 atoms in the conventional cell
Cell: a = 6.915 Å, b = 7.751 Å, c = 11.725 Å, β = 124.49 °
Eu ×4; neighbours 8 Se at 3.13–3.30 Å
P ×4; neighbours 3 Se at 2.17 Å, 1 P at 2.23 Å
Se ×4; neighbours 1 P at 2.17 Å, 2 Eu at 3.13–3.15 Å
Se ×4; neighbours 1 P at 2.19 Å, 3 Eu at 3.23–3.30 Å
Se ×4; neighbours 1 P at 2.18 Å, 3 Eu at 3.15–3.29 Å
Volume 129.5 Å³ per formula unit, formation energy -130 kcal/mol

BaSrCuBiO6
Space group F-43m (No. 216), 40 atoms in the conventional cell
Cell: a = 8.094 Å
Ba ×4; neighbours 12 O at 2.86 Å
Sr ×4; neighbours 12 O at 2.86 Å
Cu ×4; neighbours 6 O at 1.97 Å
Bi ×4; neighbours 6 O at 2.08 Å
O ×24; neighbours 1 Cu at 1.97 Å, 1 Bi at 2.08 Å, 2 Sr at 2.86 Å, 2 Ba at 2.86 Å
Volume 132.6 Å³ per formula unit, formation energy -406 kcal/mol